# Crystal structures (calculated, machine-learned potential, ±0.05 eV per atom)

Sr3Co2O6
Space group Immm (No. 71), 66 atoms in the conventional cell
Cell: a = 3.800 Å, b = 11.303 Å, c = 20.240 Å
Sr ×4 at 0.0000 0.3181 0.5000
Sr ×2 at 0.0000 0.0000 0.5000
Sr ×8 at 0.5000 0.8328 0.8196
Sr ×4 at 0.5000 0.5000 0.8102
Co ×4 at 0.5000 0.5000 0.5975
Co ×8 at 0.5000 0.1684 0.5963
O ×8 at 0.5000 0.6608 0.5860
O ×4 at 0.5000 0.8555 0.5000
O ×8 at 0.5000 0.8382 0.6925
O ×4 at 0.5000 0.0000 0.9188
O ×8 at 0.5000 0.3540 0.9039
O ×4 at 0.5000 0.5000 0.6940
Volume 144.9 Å³ per formula unit, formation energy -24.88 eV per formula unit

MgFe6O11F
Space group Pm (No. 6), 19 atoms in the conventional cell
Cell: a = 7.556 Å, b = 2.857 Å, c = 10.284 Å, β = 110.75 °
Mg ×1 at 0.0032 0.5000 0.5094
Fe ×1 at 0.9376 0.0000 0.0150
Fe ×1 at 0.4995 0.5000 0.9833
Fe ×1 at 0.4074 0.0000 0.6660
Fe ×1 at 0.2168 0.5000 0.3276
Fe ×1 at 0.8310 0.5000 0.6937
Fe ×1 at 0.6134 0.0000 0.3073
O ×1 at 0.6717 0.0000 0.9945
O ×1 at 0.6492 0.0000 0.6665
O ×1 at 0.3508 0.0000 0.9859
O ×1 at 0.4153 0.5000 0.7938
O ×1 at 0.2789 0.5000 0.5329
O ×1 at 0.9292 0.5000 0.8892
O ×1 at 0.9773 0.0000 0.6397
O ×1 at 0.0361 0.5000 0.1473
O ×1 at 0.7138 0.5000 0.4285
O ×1 at 0.5895 0.5000 0.1837
O ×1 at 0.3668 0.0000 0.3169
F ×1 at 0.0023 0.0000 0.3688
Volume 207.6 Å³ per formula unit, formation energy -31.06 eV per formula unit

Rb3PrCl6O2
Space group P6_3/m (No. 176), 72 atoms in the conventional cell
Cell: a = 11.914 Å, c = 16.449 Å
Rb ×4 at 0.3333 0.6667 0.3937
Rb ×12 at 0.9231 0.3783 0.3792
Rb ×2 at 0.0000 0.0000 0.5000
Pr ×6 at 0.1985 0.2281 0.2500
Cl ×12 at 0.9777 0.1523 0.3498
Cl ×12 at 0.7088 0.1273 0.4783
Cl ×6 at 0.1804 0.4526 0.2500
Cl ×6 at 0.6958 0.1577 0.2500
O ×12 at 0.3429 0.3620 0.3649
Volume 337.0 Å³ per formula unit, formation energy -19.51 eV per formula unit
Same arrangement of atoms: Rb3LaCl6O2, Rb3NdCl6O2

K2YCl5
Space group Pnma (No. 62), 32 atoms in the conventional cell
Cell: a = 12.486 Å, b = 8.481 Å, c = 7.834 Å
K ×8 at 0.6714 0.4940 0.5580
Y ×4 at 0.9951 0.7500 0.5748
Cl ×4 at 0.7020 0.7500 0.8422
Cl ×4 at 0.8204 0.7500 0.3812
Cl ×4 at 0.9907 0.7500 0.9191
Cl ×8 at 0.9267 0.0442 0.6665
Volume 207.4 Å³ per formula unit, formation energy -20.24 eV per formula unit

Lu2GeO5
Space group C2/c (No. 15), 32 atoms in the conventional cell
Cell: a = 11.209 Å, b = 5.087 Å, c = 7.052 Å, β = 111.12 °
Lu ×8 at 0.8445 0.5446 0.1952
Ge ×4 at 0.0000 0.0000 0.5000
O ×8 at 0.8408 0.2074 0.3858
O ×8 at 0.9024 0.2826 0.0081
O ×4 at 0.0000 0.8525 0.2500
Volume 93.8 Å³ per formula unit, formation energy -25.55 eV per formula unit

VH6O3F3
Space group P1 (No. 1), 13 atoms in the conventional cell
Cell: a = 5.004 Å, b = 5.830 Å, c = 7.413 Å, α = 69.60 °, β = 74.01 °, γ = 69.19 °
V ×1 at 0.0638 0.0101 0.8214
H ×1 at 0.2550 0.1006 0.1791
H ×1 at 0.5580 0.5477 0.1705
H ×1 at 0.3197 0.5389 0.6251
H ×1 at 0.4129 0.4687 0.7013
H ×1 at 0.1402 0.2217 0.1478
H ×1 at 0.4312 0.5068 0.2363
O ×1 at 0.0269 0.0355 0.6119
O ×1 at 0.8757 0.6831 0.4388
O ×1 at 0.6982 0.8836 0.3825
F ×1 at 0.9705 0.7427 0.9800
F ×1 at 0.4250 0.9760 0.8103
F ×1 at 0.8370 0.2848 0.8808
Volume 186.6 Å³ per formula unit, formation energy -13.15 eV per formula unit

Li2SnSiS4
Space group I-42m (No. 121), 16 atoms in the conventional cell
Cell: a = 6.407 Å, c = 7.510 Å
Li ×4 at 0.5000 0.0000 0.7500
Si ×2 at 0.5000 0.5000 0.0000
Sn ×2 at 0.0000 0.0000 0.0000
S ×8 at 0.3074 0.6926 0.1607
Volume 154.1 Å³ per formula unit, formation energy -8.29 eV per formula unit

Ti17N6O24
Space group P-1 (No. 2), 94 atoms in the conventional cell
Cell: a = 10.261 Å, b = 10.602 Å, c = 11.132 Å, α = 87.64 °, β = 62.58 °, γ = 84.92 °
Ti ×2 at 0.2414 0.8761 0.9231
Ti ×2 at 0.9306 0.7879 0.0730
Ti ×2 at 0.7304 0.8786 0.9309
Ti ×2 at 0.7459 0.7862 0.4418
Ti ×2 at 0.1214 0.9001 0.2494
Ti ×2 at 0.9085 0.8780 0.5702
Ti ×2 at 0.4029 0.5518 0.9244
Ti ×2 at 0.5758 0.5514 0.5760
Ti ×2 at 0.4413 0.7871 0.0560
Ti ×2 at 0.2547 0.7891 0.4271
Ti ×2 at 0.4163 0.8764 0.5754
Ti ×2 at 0.6248 0.8991 0.2505
Ti ×2 at 0.7900 0.5659 0.2509
Ti ×2 at 0.0431 0.7690 0.7497
Ti ×2 at 0.2894 0.5674 0.2496
Ti ×2 at 0.9187 0.4523 0.4285
Ti ×2 at 0.0986 0.4527 0.0718
N ×2 at 0.3884 0.9173 0.7492
N ×2 at 0.7667 0.7580 0.2507
N ×2 at 0.9025 0.9134 0.7507
N ×2 at 0.2663 0.7563 0.2500
N ×2 at 0.5655 0.5607 0.7502
N ×2 at 0.9329 0.4223 0.2500
O ×2 at 0.6231 0.9368 0.4385
O ×2 at 0.7393 0.8193 0.6118
O ×2 at 0.5399 0.7247 0.5471
O ×2 at 0.9338 0.8499 0.3790
O ×2 at 0.3119 0.9360 0.0633
O ×2 at 0.0612 0.8538 0.1187
O ×2 at 0.3371 0.7251 0.9510
O ×2 at 0.1283 0.9371 0.4323
O ×2 at 0.6017 0.8186 0.8885
O ×2 at 0.3962 0.4908 0.6188
O ×2 at 0.2675 0.4831 0.8823
O ×2 at 0.9807 0.6057 0.0632
O ×2 at 0.5631 0.8491 0.1211
O ×2 at 0.0388 0.7304 0.5643
O ×2 at 0.8536 0.7299 0.9369
O ×2 at 0.1015 0.8174 0.8815
O ×2 at 0.7922 0.6048 0.4386
O ×2 at 0.8103 0.9374 0.0655
O ×2 at 0.4308 0.8529 0.3806
O ×2 at 0.2339 0.8164 0.6173
O ×2 at 0.2897 0.6053 0.4368
O ×2 at 0.0977 0.5180 0.3815
O ×2 at 0.4767 0.6044 0.0619
O ×2 at 0.2314 0.5107 0.1196
Volume 535.3 Å³ per formula unit, formation energy -133.33 eV per formula unit